YA2, A = Mn, Fe, Ni and Cu, space group Fd-3m (No. 227) (computed, ±5 kJ/mol per atom)

compound  a (Å)  volume per formula unit (Å³)  shortest distance from A (Å)  energy of formation (kJ/mol)
YMn2      7.700  57.1                          2.72                          -2
YFe2      7.321  49.0                          2.59                          -14
YNi2      7.169  46.1                          2.53                          -120
YCu2      7.425  51.2                          2.62                          -34

---

Mg2Y3MS8, M = Cr, Mo and W, space group R-3m (No. 166) (±0.03 eV per atom)

| compound | a (Å) | c (Å) | volume per formula unit (Å³) | M–S distance (Å) | formation energy from the elements (eV per formula unit) |
| --- | --- | --- | --- | --- | --- |
| Mg2Y3CrS8 | 7.711 | 18.583 | 319.0 | 2.50 | −26.69 |
| Mg2Y3MoS8 | 7.758 | 18.569 | 322.6 | 2.55 | −25.71 |
| Mg2Y3WS8 | 7.756 | 18.493 | 321.1 | 2.54 | −24.81 |

---

YErM2, M = Al, In and Tl, space group Fm-3m (No. 225) (±0.05 eV/atom)

| compound | a (Å) | volume per formula unit (Å³) | energy of formation (eV/atom) |
| --- | --- | --- | --- |
| YErAl2 | 7.112 | 89.9 | -0.461 |
| YErIn2 | 7.405 | 101.5 | -0.577 |
| YErTl2 | 7.462 | 103.9 | -0.515 |

---

Mg3Q, Q = Sc, V, Cr and Fe, space group P6_3/mmc (No. 194)

| compound | a (Å) | c (Å) | energy of formation (eV/atom) |
| --- | --- | --- | --- |
| Mg3Sc | 6.424 | 5.087 | -0.032 |
| Mg3V | 6.117 | 4.938 | 0.297 |
| Mg3Cr | 6.169 | 4.957 | 0.238 |
| Mg3Fe | 5.980 | 4.823 | 0.231 |

---

Mg3R, R = Hf, Re, Os and Hg, space group P6_3/mmc (No. 194) (±1.2 kcal/mol per atom)

compound  a (Å)  c (Å)  R–Mg distance (Å)  formation energy from the elements (kcal/mol)
Mg3Hf     6.287  4.999  3.08               13
Mg3Re     5.864  4.786  2.89               43
Mg3Os     5.851  4.664  2.83               23
Mg3Hg     6.202  4.918  3.02               -17

---

Mg3Z2Ge3O12, Z = Sc, Cr, Fe, Co and Cu, space group Ia-3d (No. 230) (±0.7 kcal/mol per atom)

- Mg3Sc2Ge3O12: a 12.083 Å, volume per formula unit 220.5 Å³, formation energy -1294 kcal/mol
- Mg3Cr2Ge3O12: a 11.833 Å, volume per formula unit 207.1 Å³, formation energy -1120 kcal/mol
- Mg3Fe2Ge3O12: a 11.893 Å, volume per formula unit 210.3 Å³, formation energy -1036 kcal/mol
- Mg3Co2Ge3O12: a 11.672 Å, volume per formula unit 198.8 Å³, formation energy -985 kcal/mol
- Mg3Cu2Ge3O12: a 11.777 Å, volume per formula unit 204.2 Å³, formation energy -876 kcal/mol